## Crystal structures (calculated, from a machine-learned potential, ±0.7 kcal/mol per atom)

### Li2Ni3SnO8
Space group P-1 (No. 2), 28 atoms in the conventional cell
Cell: a = 5.808 Å, b = 5.965 Å, c = 8.115 Å, α = 92.23 °, β = 90.61 °, γ = 92.62 °
Li ×2 at 0.7436 0.9928 0.6372
Li ×2 at 0.2444 0.4883 0.1322
Ni ×1 at 0.0000 0.0000 0.0000
Ni ×1 at 0.0000 0.5000 0.5000
Ni ×1 at 0.5000 0.0000 0.0000
Ni ×2 at 0.7446 0.2556 0.2479
Ni ×1 at 0.5000 0.5000 0.5000
Sn ×2 at 0.7472 0.7545 0.2523
O ×2 at 0.7408 0.2938 0.4830
O ×2 at 0.2606 0.7732 0.9833
O ×2 at 0.5041 0.5017 0.2699
O ×2 at 0.0118 0.9938 0.7687
O ×2 at 0.9707 0.4964 0.2636
O ×2 at 0.4777 0.9872 0.7693
O ×2 at 0.7356 0.7278 0.5008
O ×2 at 0.2637 0.2082 0.0002
Volume 140.3 Å³ per formula unit, formation energy -478 kcal/mol

---

### Li4Ni2Ti3Sn3O16
Space group P1 (No. 1), 28 atoms in the conventional cell
Cell: a = 6.013 Å, b = 6.028 Å, c = 9.617 Å, α = 89.69 °, β = 89.62 °, γ = 60.27 °
Li ×1 at 0.6775 0.6801 0.8906
Li ×1 at 0.9905 0.9765 0.9942
Li ×1 at 0.9828 0.0081 0.5002
Li ×1 at 0.3386 0.3321 0.3940
Ti ×1 at 0.8346 0.8232 0.2210
Ti ×1 at 0.6480 0.2198 0.7292
Ti ×1 at 0.1286 0.6788 0.7039
Ni ×1 at 0.6637 0.6625 0.4895
Ni ×1 at 0.3352 0.3311 0.9907
Sn ×1 at 0.8299 0.3332 0.2099
Sn ×1 at 0.3386 0.8290 0.2129
Sn ×1 at 0.1856 0.1581 0.7139
O ×1 at 0.8414 0.3179 0.6045
O ×1 at 0.5184 0.5141 0.3374
O ×1 at 0.6747 0.6706 0.0982
O ×1 at 0.9958 0.9935 0.3184
O ×1 at 0.9922 0.9976 0.8124
O ×1 at 0.3123 0.8335 0.6006
O ×1 at 0.9670 0.5203 0.3334
O ×1 at 0.5273 0.9622 0.3355
O ×1 at 0.1569 0.1513 0.0942
O ×1 at 0.8462 0.8253 0.6015
O ×1 at 0.4988 0.0405 0.8355
O ×1 at 0.0440 0.4874 0.8340
O ×1 at 0.3470 0.3451 0.6055
O ×1 at 0.6809 0.1428 0.1040
O ×1 at 0.4931 0.4907 0.8371
O ×1 at 0.1508 0.6751 0.1057
Volume 302.6 Å³ per formula unit, formation energy -1497 kcal/mol